# Bond lengths by coordination number (computed, from a machine-learned potential)

bond,neighbours,"average length, median (Å)","average length, middle 80% (Å)",crystals,example
Na–Cl,4,2.74,2.65–2.96,7,Na2Cl
Na–Cl,6,2.72,2.65–2.86,187,Na3ScCl6
Na–Cl,7,2.90,2.89–2.92,5,NaAuCl4
Na–Cl,8,3.05,2.88–3.11,6,Na2SmCl5
Na–Cl,9,3.00,2.98–3.02,5,Na3Ce5Cl18
Na–Cl,12,3.48,3.12–3.50,8,Na2CuScCl6

* * *

bond,neighbours,"average length, median (Å)","average length, middle 80% (Å)",crystals,example
Na–I,6,3.04,3.03–3.20,51,NaLa4N2I7

* * *

bond: Na(I)–I
neighbours: 6
average length, median (Å): 3.04
average length, middle 80% (Å): 3.03–3.20
crystals: 14
example: K2NaYI6